Crystal structures (computed, machine-learned potential, ±1.2 kcal/mol per atom)

### CsCoN
Space group Pnma (No. 62), 12 atoms in the conventional cell
Cell: a = 10.454 Å, b = 3.529 Å, c = 7.023 Å
Cs ×4 at 0.6770 0.2500 0.5357; neighbours 4 N at 3.08–3.52 Å
Co ×4 at 0.5209 0.2500 0.1049; neighbours 3 N at 1.81–1.93 Å, 2 Co at 2.34 Å
N ×4 at 0.9667 0.2500 0.6577; neighbours 3 Co at 1.81–1.93 Å, 4 Cs at 3.08–3.52 Å
Volume 64.8 Å³ per formula unit, formation energy 1 kcal/mol

### LaHoTl2
Space group Fm-3m (No. 225), 16 atoms in the conventional cell
Cell: a = 7.667 Å
La ×4 at 0.0000 0.5000 0.0000; neighbours 8 Tl at 3.32 Å, 6 Ho at 3.83 Å
Ho ×4 at 0.0000 0.0000 0.0000; neighbours 8 Tl at 3.32 Å, 6 La at 3.83 Å
Tl ×8 at 0.2500 0.7500 0.7500; neighbours 4 La at 3.32 Å, 4 Ho at 3.32 Å
Volume 112.7 Å³ per formula unit, formation energy -49 kcal/mol
Same arrangement of atoms: PmPrHg2, NaLi2Hg, PmEuPd2, MgLuHg2

### Mo3WTe4Se2S2
Space group P3m1 (No. 156), 12 atoms in the conventional cell
Cell: a = 3.357 Å, c = 35.624 Å
Te ×1 at 0.0000 0.0000 0.7135; neighbours 3 Mo at 2.69 Å
Te ×1 at 0.3333 0.6667 0.4081; neighbours 3 W at 2.69 Å
Te ×1 at 0.3333 0.6667 0.5131; neighbours 3 W at 2.69 Å
Te ×1 at 0.0000 0.0000 0.6089; neighbours 3 Mo at 2.69 Å
Mo ×1 at 0.0000 0.0000 0.1039; neighbours 6 Se at 2.54 Å
Mo ×1 at 0.3333 0.6667 0.2771; neighbours 6 S at 2.45 Å
Mo ×1 at 0.3333 0.6667 0.6613; neighbours 6 Te at 2.69 Å, 6 Mo at 3.36 Å
W ×1 at 0.0000 0.0000 0.4606; neighbours 6 Te at 2.69 Å, 6 W at 3.36 Å
Se ×1 at 0.3333 0.6667 0.0580; neighbours 3 Mo at 2.54 Å
Se ×1 at 0.3333 0.6667 0.1499; neighbours 3 Mo at 2.54 Å
S ×1 at 0.0000 0.0000 0.3193; neighbours 3 Mo at 2.45 Å
S ×1 at 0.0000 0.0000 0.2350; neighbours 3 Mo at 2.45 Å
Volume 347.6 Å³ per formula unit, formation energy -130 kcal/mol

### BaMg14B
Space group Cm (No. 8), 32 atoms in the conventional cell
Cell: a = 9.859 Å, b = 7.867 Å, c = 9.882 Å, β = 99.08 °
Ba ×2 at 0.9733 0.0000 0.9807; neighbours 20 Mg at 3.46–4.33 Å
Mg ×4 at 0.1491 0.6959 0.8238; neighbours 9 Mg at 3.06–3.42 Å, 2 Ba at 3.46–3.67 Å
Mg ×4 at 0.0545 0.7918 0.3437; neighbours 1 B at 2.38 Å, 10 Mg at 3.00–3.50 Å, 1 Ba at 3.91 Å
Mg ×2 at 0.8627 0.5000 0.8522; neighbours 10 Mg at 2.99–3.31 Å, 3 Ba at 4.22 Å
Mg ×2 at 0.8121 0.5000 0.4046; neighbours 1 B at 2.35 Å, 10 Mg at 2.88–3.43 Å
Mg ×4 at 0.8630 0.7865 0.6221; neighbours 10 Mg at 3.06–3.36 Å, 1 Ba at 3.92 Å
Mg ×2 at 0.2810 0.5000 0.3457; neighbours 1 B at 2.67 Å, 10 Mg at 2.90–3.25 Å, 1 Ba at 4.33 Å
Mg ×2 at 0.0883 0.5000 0.5532; neighbours 1 B at 2.55 Å, 10 Mg at 2.88–3.31 Å
Mg ×2 at 0.0961 0.5000 0.0861; neighbours 1 B at 2.37 Å, 10 Mg at 2.90–3.50 Å, 3 Ba at 4.02–4.20 Å
Mg ×4 at 0.8098 0.3172 0.1416; neighbours 1 B at 2.69 Å, 9 Mg at 2.88–3.46 Å, 2 Ba at 3.49–3.73 Å
Mg ×2 at 0.6221 0.5000 0.6190; neighbours 10 Mg at 3.04–3.27 Å, 1 Ba at 4.07 Å
B ×2 at 0.0070 0.5000 0.2950; neighbours 8 Mg at 2.35–2.69 Å
Volume 378.4 Å³ per formula unit, formation energy 26 kcal/mol

### MgPd2
Space group Pnma (No. 62), 12 atoms in the conventional cell
Cell: a = 5.413 Å, b = 4.159 Å, c = 7.948 Å
Mg ×4 at 0.6755 0.2500 0.4013; neighbours 10 Pd at 2.62–2.87 Å, 2 Mg at 3.22 Å
Pd ×4 at 0.6648 0.2500 0.0710; neighbours 5 Mg at 2.62–2.77 Å, 8 Pd at 2.75–3.21 Å
Pd ×4 at 0.5562 0.2500 0.7326; neighbours 5 Mg at 2.65–2.87 Å, 8 Pd at 2.72–3.21 Å
Volume 44.7 Å³ per formula unit, formation energy -42 kcal/mol

### CaTmMn2O6
Space group Pmc2_1 (No. 26), 20 atoms in the conventional cell
Cell: a = 7.454 Å, b = 5.229 Å, c = 5.425 Å
Ca ×2 at 0.5000 0.2390 0.4489; neighbours 9 O at 2.30–2.99 Å
Tm ×2 at 0.0000 0.2642 0.5652; neighbours 9 O at 2.24–3.09 Å
Mn ×4 at 0.7482 0.7540 0.5018; neighbours 6 O at 1.90–1.98 Å
O ×2 at 0.0000 0.1534 0.9722; neighbours 2 Mn at 1.94 Å, 3 Tm at 2.24–3.09 Å
O ×2 at 0.5000 0.3277 0.0237; neighbours 2 Mn at 1.90 Å, 3 Ca at 2.30–2.99 Å
O ×4 at 0.8067 0.5455 0.7958; neighbours 2 Mn at 1.97 Å, 2 Tm at 2.28–2.41 Å, 1 Ca at 2.68 Å
O ×4 at 0.2828 0.9441 0.1974; neighbours 2 Mn at 1.92–1.94 Å, 2 Ca at 2.31–2.62 Å, 1 Tm at 2.48 Å
Volume 105.7 Å³ per formula unit, formation energy -648 kcal/mol